## Bond lengths by coordination number (calculated)

bond  neighbours  average length, median (Å)  average length, middle 80% (Å)  crystals  example
C–O   4           1.43                        1.37–1.43                       13        K4CO4
Si–O  4           1.62                        1.61–1.64                       6274      Na42Ca8Nb16Si33S3O144
Ge–O  4           1.75                        1.74–1.77                       960       EuGaGe2O7
Sn–O  4           2.23                        1.96–2.32                       126       Li2Sn5P4O16
Pb–O  4           2.33                        2.07–2.44                       78        LiPb2Bi2As2O10


## Lowest-energy products of mixtures of solids, 0 K

CO2 + Np2O5: no products of lower energy found
Y2Se3 + Rb2Se: no products of lower energy found


## Bond lengths by coordination number

bond    neighbours  average length, median (Å)  average length, middle 80% (Å)  crystals  example
C(I)–O  1           1.33                        1.20–1.33                       5         Mg14YCO16
C(I)–O  2           1.37                        1.30–1.47                       4         Mg14YCO16


## GC5O5 (C2/c), G = Mn, Tc and Re (±0.7 kcal/mol per atom)

compound: MnC5O5, TcC5O5, ReC5O5
a (Å): 17.123, 17.455, 17.434
b (Å): 6.759, 6.886, 6.868
c (Å): 14.059, 14.365, 14.347
β (°): 126.9, 126.1, 125.6
volume per formula unit (Å³): 162.6, 174.5, 174.6
energy of formation (kcal/mol): -206, -204, -198


## Lowest-energy products of mixtures of solids, 0 K

CO2 + CaO → CaCO3
Formation energies (eV): CO2 -4.43; CaO -6.58; CaCO3 -12.65.
ΔE = 1×(-12.65) − 1×(-4.43) − 1×(-6.58) = -1.64 ± 0.08 eV

3 TlCl3 + 2 Ga → TlCl + 2 TlGaCl4
Formation energies (eV): TlCl3 -3.246; Ga 0.000; TlCl -2.099; TlGaCl4 -8.128.
ΔE = 1×(-2.099) + 2×(-8.128) − 3×(-3.246) − 2×(0.000) ≈ -8.62 ± 0.3 eV

3 HfF4 + 4 Pu → 3 Hf + 4 PuF3
Formation energies (eV): HfF4 -20.118; Pu 0.000; Hf 0.000; PuF3 -16.444.
ΔE = 3×(0.000) + 4×(-16.444) − 3×(-20.118) − 4×(0.000) ≈ -5.42 ± 0.4 eV


## Crystal structures (±0.03 eV/atom)

### Os10C23S2O23
Space group C2/c (No. 15), 232 atoms in the conventional cell
Cell: a = 20.479 Å, b = 10.261 Å, c = 20.826 Å, β = 117.82 °
Os ×8 at 0.9192 0.8944 0.1239
Os ×4 at 0.0000 0.0321 0.2500
Os ×4 at 0.0000 0.7592 0.2500
Os ×8 at 0.0701 0.8924 0.1849
Os ×8 at 0.8457 0.9431 0.6791
Os ×8 at 0.9957 0.6729 0.1199
C ×8 at 0.6727 0.6360 0.2468
C ×8 at 0.1624 0.7965 0.8663
C ×8 at 0.0719 0.4533 0.6583
C ×8 at 0.1469 0.8000 0.4611
C ×8 at 0.9973 0.1715 0.3114
C ×8 at 0.0791 0.4585 0.9096
C ×8 at 0.0047 0.6638 0.4712
C ×4 at 0.0000 0.5732 0.2500
C ×8 at 0.0999 0.9668 0.9436
C ×8 at 0.1394 0.1931 0.6624
C ×8 at 0.7424 0.0104 0.1181
C ×8 at 0.0626 0.9895 0.6118
S ×8 at 0.1256 0.2012 0.8022
O ×8 at 0.0039 0.6525 0.5254
O ×8 at 0.0599 0.9201 0.5674
O ×8 at 0.8160 0.7001 0.1727
O ×8 at 0.1884 0.7513 0.5141
O ×8 at 0.1189 0.5269 0.6840
O ×4 at 0.0000 0.4607 0.2500
O ×8 at 0.3181 0.7416 0.8513
O ×8 at 0.8755 0.4651 0.0728
O ×8 at 0.0054 0.7432 0.6546
O ×8 at 0.8887 0.1143 0.0148
O ×8 at 0.1853 0.8072 0.7069
O ×8 at 0.6817 0.9874 0.0827
Volume 967.6 Å³ per formula unit, formation energy -0.436 eV/atom

### Os4C13SO13
Space group P-1 (No. 2), 124 atoms in the conventional cell
Cell: a = 9.422 Å, b = 15.152 Å, c = 15.439 Å, α = 113.44 °, β = 99.28 °, γ = 95.61 °
Os: neighbours 3 to 4 C at 1.89–1.98 Å, 0 to 1 S at 2.37–2.42 Å
C: neighbours 1 O at 1.13–1.15 Å, 1 Os at 1.89–1.98 Å
S: neighbours 3 Os at 2.37–2.42 Å
O: neighbours 1 C at 1.13–1.15 Å
Volume 490.9 Å³ per formula unit, formation energy -0.691 eV/atom

### Os6C19SO19
Space group P-1 (No. 2), 90 atoms in the conventional cell
Cell: a = 11.003 Å, b = 11.277 Å, c = 12.729 Å, α = 105.01 °, β = 90.78 °, γ = 109.01 °
Os ×2 at 0.0521 0.2072 0.3659
Os ×2 at 0.7842 0.7999 0.8020
Os ×2 at 0.1973 0.3652 0.0678
Os ×2 at 0.6240 0.9435 0.7717
Os ×2 at 0.8295 0.5665 0.7051
Os ×2 at 0.6876 0.7768 0.5881
C ×2 at 0.9947 0.5602 0.7476
C ×2 at 0.5228 0.0062 0.6911
C ×2 at 0.1649 0.5100 0.0394
C ×2 at 0.2590 0.6055 0.2821
C ×2 at 0.2825 0.3312 0.5458
C ×2 at 0.4893 0.2592 0.4619
C ×2 at 0.6063 0.0535 0.9093
C ×2 at 0.1556 0.4967 0.4469
C ×2 at 0.1114 0.8138 0.7030
C ×2 at 0.2190 0.2920 0.9167
C ×2 at 0.9397 0.9397 0.8553
C ×2 at 0.3841 0.4609 0.1046
C ×2 at 0.7158 0.8511 0.9368
C ×2 at 0.9939 0.2582 0.5034
C ×2 at 0.4764 0.7884 0.7781
C ×2 at 0.0046 0.9675 0.6263
C ×2 at 0.9856 0.7444 0.9496
C ×2 at 0.2116 0.9208 0.2297
C ×2 at 0.2569 0.0693 0.4599
S ×2 at 0.3709 0.3914 0.3167
O ×2 at 0.1171 0.8376 0.2243
O ×2 at 0.9649 0.9740 0.1104
O ×2 at 0.2332 0.2524 0.8278
O ×2 at 0.4062 0.7205 0.5060
O ×2 at 0.9082 0.1922 0.0387
O ×2 at 0.6006 0.1246 0.9896
O ×2 at 0.0907 0.5518 0.7740
O ×2 at 0.6887 0.2909 0.7240
O ×2 at 0.1453 0.5997 0.0278
O ×2 at 0.6819 0.8894 0.0205
O ×2 at 0.7273 0.6073 0.3700
O ×2 at 0.5369 0.9587 0.3601
O ×2 at 0.7878 0.1642 0.2554
O ×2 at 0.9552 0.9254 0.3744
O ×2 at 0.4920 0.5181 0.1218
O ×2 at 0.3921 0.7003 0.7832
O ×2 at 0.0379 0.7071 0.4122
O ×2 at 0.7707 0.0230 0.5105
O ×2 at 0.1471 0.5467 0.5360
Volume 717.1 Å³ per formula unit, formation energy -0.676 eV/atom

### Os4C13S2O13
Space group P2_1/c (No. 14), 128 atoms in the conventional cell
Cell: a = 10.034 Å, b = 12.367 Å, c = 18.646 Å, β = 115.34 °
Os ×4 at 0.1489 0.3550 0.8013
Os ×4 at 0.4391 0.2232 0.3296
Os ×4 at 0.2963 0.2205 0.4630
Os ×4 at 0.6530 0.3018 0.4731
C ×4 at 0.6729 0.8008 0.2668
C ×4 at 0.5996 0.7698 0.9302
C ×4 at 0.6184 0.2700 0.3253
C ×4 at 0.8391 0.2282 0.5050
C ×4 at 0.2737 0.5636 0.5478
C ×4 at 0.9165 0.7944 0.2201
C ×4 at 0.8788 0.7011 0.5553
C ×4 at 0.0212 0.6032 0.1830
C ×4 at 0.9229 0.6064 0.3093
C ×4 at 0.7580 0.5041 0.1615
C ×4 at 0.5487 0.5905 0.2205
C ×4 at 0.7071 0.3391 0.5802
C ×4 at 0.2262 0.4058 0.9951
S ×4 at 0.5990 0.6357 0.5892
S ×4 at 0.4840 0.8625 0.5409
O ×4 at 0.0287 0.4144 0.6246
O ×4 at 0.4603 0.0105 0.2512
O ×4 at 0.7405 0.6509 0.8230
O ×4 at 0.4566 0.2985 0.6343
O ×4 at 0.2346 0.4837 0.5624
O ×4 at 0.0490 0.6864 0.9724
O ×4 at 0.1203 0.9218 0.6719
O ×4 at 0.0443 0.3821 0.2673
O ×4 at 0.2921 0.7092 0.6957
O ×4 at 0.1843 0.0197 0.5154
O ×4 at 0.2928 0.5795 0.8579
O ×4 at 0.9833 0.8481 0.0683
O ×4 at 0.7423 0.3606 0.6454
Volume 522.8 Å³ per formula unit, formation energy -0.708 eV/atom

### Os2C6SO6
Space group P-1 (No. 2), 60 atoms in the conventional cell
Cell: a = 8.304 Å, b = 9.079 Å, c = 14.135 Å, α = 80.57 °, β = 86.33 °, γ = 67.69 °
Os ×2 at 0.5317 0.1905 0.2800
Os ×2 at 0.2035 0.3058 0.1759
Os ×2 at 0.2115 0.2600 0.3908
Os ×2 at 0.6453 0.0371 0.7640
C ×2 at 0.5285 0.3889 0.2081
C ×2 at 0.0255 0.4656 0.3684
C ×2 at 0.6657 0.2115 0.3765
C ×2 at 0.1439 0.5309 0.1680
C ×2 at 0.4184 0.1657 0.8062
C ×2 at 0.1104 0.1798 0.5030
C ×2 at 0.3280 0.3490 0.4653
C ×2 at 0.9893 0.6577 0.9024
C ×2 at 0.2592 0.9663 0.1145
C ×2 at 0.3646 0.2918 0.0733
C ×2 at 0.7381 0.0705 0.2171
C ×2 at 0.3118 0.7789 0.2990
S ×2 at 0.9206 0.8492 0.7128
S ×2 at 0.4498 0.9998 0.3865
O ×2 at 0.1079 0.6357 0.9478
O ×2 at 0.4588 0.2781 0.0095
O ×2 at 0.3876 0.4056 0.5125
O ×2 at 0.2863 0.2470 0.8323
O ×2 at 0.2857 0.6705 0.3393
O ×2 at 0.8884 0.3337 0.8377
O ×2 at 0.5299 0.5098 0.1698
O ×2 at 0.2001 0.9687 0.0433
O ×2 at 0.8605 0.0017 0.1769
O ×2 at 0.7426 0.2263 0.4362
O ×2 at 0.9468 0.8704 0.4299
O ×2 at 0.9119 0.5875 0.3555
Volume 243.1 Å³ per formula unit, formation energy -0.694 eV/atom

### C2Sb2P2O7
Space group P2_1/c (No. 14), 52 atoms in the conventional cell
Cell: a = 5.033 Å, b = 15.101 Å, c = 11.116 Å, β = 96.71 °
Sb ×4 at 0.1480 0.6355 0.5992
Sb ×4 at 0.1811 0.9170 0.4057
P ×4 at 0.6035 0.7546 0.4978
P ×4 at 0.6159 0.0060 0.2482
C ×4 at 0.5327 0.6719 0.3872
C ×4 at 0.5336 0.1071 0.1739
O ×4 at 0.5548 0.8452 0.4420
O ×4 at 0.4073 0.7353 0.5901
O ×4 at 0.8918 0.7456 0.5511
O ×4 at 0.5369 0.9334 0.1577
O ×4 at 0.4461 0.0053 0.3551
O ×4 at 0.9112 0.0091 0.2908
O ×4 at 0.1226 0.6601 0.7668
Volume 209.8 Å³ per formula unit, formation energy -1.437 eV/atom

### Sn2CPO6
Space group P2_1/c (No. 14), 40 atoms in the conventional cell
Cell: a = 4.683 Å, b = 5.817 Å, c = 22.012 Å, β = 96.50 °
Sn ×4 at 0.7499 0.6639 0.1831
Sn ×4 at 0.2786 0.6276 0.4325
P ×4 at 0.2763 0.2320 0.6727
C ×4 at 0.0617 0.4131 0.9786
O ×4 at 0.4048 0.6858 0.8374
O ×4 at 0.2556 0.0907 0.2233
O ×4 at 0.7576 0.5138 0.0549
O ×4 at 0.1563 0.5025 0.1889
O ×4 at 0.9743 0.2114 0.9806
O ×4 at 0.1330 0.1709 0.1121
Volume 148.9 Å³ per formula unit, formation energy -1.821 eV/atom

### ZrCP2O6
Space group P2_1 (No. 4), 20 atoms in the conventional cell
Cell: a = 5.071 Å, b = 8.194 Å, c = 7.547 Å, β = 103.97 °
Zr ×2 at 0.7183 0.1982 0.7362
P ×2 at 0.2626 0.9550 0.8899
P ×2 at 0.8816 0.8787 0.4970
C ×2 at 0.0837 0.8268 0.7139
O ×2 at 0.0628 0.8756 0.3634
O ×2 at 0.7854 0.0506 0.5253
O ×2 at 0.6448 0.7619 0.4392
O ×2 at 0.0740 0.0982 0.8975
O ×2 at 0.5195 0.0111 0.8386
O ×2 at 0.3290 0.8580 0.0661
Volume 152.2 Å³ per formula unit, formation energy -2.176 eV/atom


## CO polymorphs (±1.3 kJ/mol)

1) Pnma, 21.8 Å³ per formula unit, relative energy 17.0 kJ/mol; a = 6.388 Å, b = 2.670 Å, c = 5.117 Å
   C (0.036, 0.250, 0.066): 1 O at 1.20 Å, 2 C at 1.56 Å
   O (0.141, 0.250, 0.260): 1 C at 1.20 Å
2) P2_13, 42.9 Å³ per formula unit, relative energy 0.0 kJ/mol; a = 5.558 Å
   C (0.966, 0.966, 0.966): 1 O at 1.13 Å
   O (0.083, 0.083, 0.083): 1 C at 1.13 Å
3) R3c, 43.6 Å³ per formula unit, relative energy 0.9 kJ/mol; a = 9.693 Å, c = 12.864 Å
   C (0.667, 0.333, 0.863): 1 O at 1.13 Å
   C (0.266, 0.227, 0.768): 1 O at 1.13 Å
   O (0.412, 0.944, 0.892): 1 C at 1.13 Å
   O (0.667, 0.333, 0.776): 1 C at 1.13 Å
4) Pnma, 43.5 Å³ per formula unit, relative energy 0.7 kJ/mol; a = 7.356 Å, b = 5.833 Å, c = 4.052 Å
   C (0.119, 0.250, 0.559): 1 O at 1.13 Å
   O (0.265, 0.750, 0.876): 1 C at 1.13 Å


## CO2 polymorphs (±0.5 kcal/mol)

A) Pa-3, 41.5 Å³ per formula unit, relative energy 0.0 kcal/mol
   C: 2 O at 1.16 Å
   O: 1 C at 1.16 Å
B) Pnma, 42.1 Å³ per formula unit, relative energy 0.9 kcal/mol
   C: 2 O at 1.16 Å
   O: 1 C at 1.16 Å
   O: 1 C at 1.16 Å
C) R-3c, 41.8 Å³ per formula unit, relative energy 0.7 kcal/mol
   C: 2 O at 1.16 Å
   C: 2 O at 1.16 Å
   O: 1 C at 1.16 Å
   O: 1 C at 1.16 Å